# Crystal structures (computed, machine-learned potential, ±0.05 eV/atom)

CsMgH12PO10
Space group F-43m (No. 216), 100 atoms in the conventional cell
Cell: a = 9.995 Å
Cs ×4; neighbours 12 O at 3.56 Å
Mg ×4; neighbours 6 O at 2.06 Å
P ×4; neighbours 4 O at 1.54 Å
H ×48; neighbours 1 O at 0.99 Å
O ×24; neighbours 2 H at 0.99 Å, 1 Mg at 2.06 Å, 2 Cs at 3.56 Å
O ×16; neighbours 1 P at 1.54 Å
Volume 249.6 Å³ per formula unit, formation energy -1.621 eV/atom

---

SrRuO3
Space group P4/mmm (No. 123), 5 atoms in the conventional cell
Cell: a = 3.630 Å, c = 6.846 Å
Sr ×1; neighbours 4 O at 2.57 Å
Ru ×1; neighbours 4 O at 1.81 Å
O ×2; neighbours 2 Ru at 1.81 Å
O ×1; neighbours 4 Sr at 2.57 Å
Volume 90.2 Å³ per formula unit, formation energy -1.259 eV/atom

---

Li5Cu3O6
Space group P1 (No. 1), 14 atoms in the conventional cell
Cell: a = 4.695 Å, b = 5.242 Å, c = 6.486 Å, α = 66.21 °, β = 79.40 °, γ = 83.60 °
Li ×1; neighbours 4 O at 1.91–1.96 Å
Li ×1; neighbours 4 O at 1.86–2.02 Å
Li ×1; neighbours 4 O at 1.89–2.11 Å
Li ×1; neighbours 4 O at 1.95–2.13 Å
Li ×1; neighbours 4 O at 1.86–1.95 Å
Cu ×1; neighbours 4 O at 1.89–1.98 Å
Cu ×1; neighbours 4 O at 1.82–1.85 Å
Cu ×1; neighbours 4 O at 1.91–1.95 Å
O ×1; neighbours 2 Cu at 1.89–1.91 Å, 3 Li at 1.89–1.93 Å
O ×1; neighbours 2 Cu at 1.83–1.92 Å, 3 Li at 1.87–1.95 Å
O ×1; neighbours 2 Cu at 1.83–1.95 Å, 3 Li at 1.88–1.95 Å
O ×1; neighbours 2 Cu at 1.85–1.98 Å, 4 Li at 1.95–2.13 Å
O ×1; neighbours 2 Cu at 1.82–1.95 Å, 3 Li at 1.94–1.96 Å
O ×1; neighbours 4 Li at 1.86–1.99 Å, 2 Cu at 1.95 Å
Volume 143.4 Å³ per formula unit, formation energy -1.504 eV/atom

---

AuPClF3
Space group Pnma (No. 62), 24 atoms in the conventional cell
Cell: a = 18.163 Å, b = 5.349 Å, c = 4.582 Å
P ×4; neighbours 3 F at 1.53 Å, 1 Au at 2.18 Å
Au ×4; neighbours 1 P at 2.18 Å, 1 Cl at 2.28 Å
Cl ×4; neighbours 1 Au at 2.28 Å
F ×8; neighbours 1 P at 1.53 Å
F ×4; neighbours 1 P at 1.53 Å
Volume 111.3 Å³ per formula unit, formation energy -1.829 eV/atom

---

# Crystal structures (±5 kJ/mol per atom)

Li2FeP2S6
Space group C2 (No. 5), 22 atoms in the conventional cell
Cell: a = 5.989 Å, b = 10.378 Å, c = 6.481 Å, β = 90.01 °
Li ×2 at 0.0000 0.6639 0.5000; neighbours 6 S at 2.59–2.61 Å
Li ×2 at 0.0000 0.6635 0.0000; neighbours 6 S at 2.63 Å
Fe ×2 at 0.5000 0.8263 0.5000; neighbours 6 S at 2.50–2.56 Å
P ×4 at 0.0013 0.9975 0.6697; neighbours 3 S at 2.02 Å, 1 P at 2.20 Å
S ×4 at 0.3286 0.9928 0.7450; neighbours 1 P at 2.02 Å, 1 Fe at 2.56 Å, 2 Li at 2.59–2.63 Å
S ×4 at 0.8291 0.8367 0.7472; neighbours 1 P at 2.02 Å, 1 Fe at 2.54 Å, 2 Li at 2.61–2.64 Å
S ×4 at 0.6559 0.6641 0.2542; neighbours 1 P at 2.03 Å, 1 Fe at 2.50 Å, 2 Li at 2.60–2.64 Å
Volume 201.4 Å³ per formula unit, formation energy -820 kJ/mol

---

Na2H16SO12
Space group P-1 (No. 2), 62 atoms in the conventional cell
Cell: a = 7.922 Å, b = 8.100 Å, c = 8.278 Å, α = 85.96 °, β = 86.23 °, γ = 88.42 °
Na ×1 at 0.0000 0.0000 0.0000; neighbours 6 O at 2.34–2.46 Å
Na ×1 at 0.5000 0.0000 0.5000; neighbours 6 O at 2.33–2.57 Å
Na ×2 at 0.6353 0.5900 0.3209; neighbours 6 O at 2.36–2.44 Å
H ×2 at 0.6641 0.9199 0.1926; neighbours 1 O at 0.97 Å
H ×2 at 0.6248 0.2553 0.2144; neighbours 1 O at 0.97 Å
H ×2 at 0.5562 0.6629 0.0092; neighbours 1 O at 0.97 Å
H ×2 at 0.9633 0.9069 0.6725; neighbours 1 O at 0.97 Å
H ×2 at 0.8052 0.3099 0.1425; neighbours 1 O at 0.98 Å
H ×2 at 0.9035 0.0881 0.6535; neighbours 1 O at 0.97 Å
H ×2 at 0.7984 0.9150 0.3175; neighbours 1 O at 0.98 Å
H ×2 at 0.3906 0.5973 0.0979; neighbours 1 O at 0.98 Å
H ×2 at 0.6690 0.9436 0.8899; neighbours 1 O at 0.97 Å
H ×2 at 0.9170 0.6627 0.9533; neighbours 1 O at 0.97 Å
H ×2 at 0.6383 0.1150 0.9541; neighbours 1 O at 0.98 Å
H ×2 at 0.0077 0.6703 0.1112; neighbours 1 O at 0.97 Å
H ×2 at 0.9933 0.4862 0.3362; neighbours 1 O at 0.97 Å
H ×2 at 0.2485 0.7608 0.5624; neighbours 1 O at 0.98 Å
H ×2 at 0.9396 0.6485 0.4165; neighbours 1 O at 0.97 Å
H ×2 at 0.2969 0.6922 0.3993; neighbours 1 O at 0.97 Å
S ×2 at 0.7109 0.6674 0.7036; neighbours 4 O at 1.47–1.49 Å
O ×2 at 0.6966 0.0093 0.9779; neighbours 2 H at 0.97 Å, 1 Na at 2.42 Å
O ×2 at 0.0136 0.7114 0.9974; neighbours 2 H at 0.97 Å, 1 Na at 2.34 Å
O ×2 at 0.9899 0.0167 0.7027; neighbours 2 H at 0.97 Å, 1 Na at 2.46 Å
O ×2 at 0.6821 0.8837 0.3049; neighbours 2 H at 0.97 Å, 2 Na at 2.33–2.41 Å
O ×2 at 0.6069 0.8203 0.7127; neighbours 1 S at 1.47 Å, 1 Na at 2.39 Å
O ×2 at 0.2708 0.7959 0.4480; neighbours 2 H at 0.97 Å, 1 Na at 2.57 Å
O ×2 at 0.6318 0.5490 0.6067; neighbours 1 S at 1.47 Å, 2 Na at 2.36–2.44 Å
O ×2 at 0.7198 0.3231 0.2315; neighbours 2 H at 0.97 Å, 1 Na at 2.40 Å
O ×2 at 0.4700 0.6876 0.0942; neighbours 2 H at 0.97 Å, 1 Na at 2.43 Å
O ×2 at 0.9395 0.5944 0.3155; neighbours 2 H at 0.97 Å, 1 Na at 2.41 Å
O ×2 at 0.8825 0.7054 0.6313; neighbours 1 S at 1.48 Å
O ×2 at 0.7262 0.5919 0.8712; neighbours 1 S at 1.49 Å
Volume 264.3 Å³ per formula unit, formation energy -3989 kJ/mol

---

KCaBiZrO6
Space group F-43m (No. 216), 40 atoms in the conventional cell
Cell: a = 8.206 Å
K ×4 at 0.7500 0.7500 0.7500; neighbours 12 O at 2.90 Å
Ca ×4 at 0.7500 0.7500 0.2500; neighbours 12 O at 2.90 Å
Zr ×4 at 0.0000 0.5000 0.5000; neighbours 6 O at 2.06 Å
Bi ×4 at 0.0000 0.0000 0.5000; neighbours 6 O at 2.05 Å
O ×24 at 0.2505 0.5000 0.5000; neighbours 1 Bi at 2.05 Å, 1 Zr at 2.06 Å, 2 Ca at 2.90 Å, 2 K at 2.90 Å
Volume 138.1 Å³ per formula unit, formation energy -2301 kJ/mol
Same arrangement of atoms: NaLaInNbO6, SrEuCrInO6, SrLaFeBiO6, SrSmHfTiO6